## Crystal structures (computed, from a machine-learned potential, ±0.05 eV per atom)

### BaGaH5
Space group Pmn2_1 (No. 31), 14 atoms in the conventional cell
Cell: a = 4.938 Å, b = 8.560 Å, c = 4.505 Å
Ba ×2 at 0.5000 0.1622 0.2598; neighbours 11 H at 2.62–2.92 Å
Ga ×2 at 0.0000 0.3603 0.6698; neighbours 4 H at 1.56–1.60 Å
H ×2 at 0.0000 0.3419 0.3171; neighbours 1 Ga at 1.60 Å, 2 Ba at 2.92 Å
H ×4 at 0.7399 0.2644 0.7758; neighbours 1 Ga at 1.60 Å, 2 Ba at 2.63–2.75 Å
H ×2 at 0.0000 0.5316 0.7895; neighbours 1 Ga at 1.56 Å, 1 Ba at 2.62 Å
H ×2 at 0.0000 0.0176 0.2638; neighbours 4 Ba at 2.71–2.76 Å
Volume 95.2 Å³ per formula unit, formation energy -2.17 eV per formula unit

---

### YVO3
Space group Pm (No. 6), 5 atoms in the conventional cell
Cell: a = 3.871 Å, b = 3.844 Å, c = 3.930 Å, β = 93.32 °
Y ×1 at 0.9404 0.0000 0.1008; neighbours 11 O at 2.25–3.18 Å
V ×1 at 0.5048 0.5000 0.4961; neighbours 6 O at 1.92–2.02 Å
O ×1 at 0.5443 0.5000 0.9871; neighbours 2 V at 1.93–2.02 Å, 4 Y at 2.48–3.08 Å
O ×1 at 0.0084 0.5000 0.4630; neighbours 2 V at 1.92–1.96 Å, 4 Y at 2.40–3.18 Å
O ×1 at 0.5020 0.0000 0.4530; neighbours 2 V at 1.93 Å, 3 Y at 2.25–2.98 Å
Volume 58.4 Å³ per formula unit, formation energy -15.30 eV per formula unit